Reactions of ScBr3 with bromides of the alkali metals (calculated, ±7 kJ/mol)

| element | reaction | reaction energy per formula unit formed (kJ/mol) |
| --- | --- | --- |
| Na | 3 NaBr + ScBr3 → Na3ScBr6 | -42 |
| K | 3 KBr + ScBr3 → K3ScBr6 | 8 |
| Rb | 3 RbBr + ScBr3 → Rb3ScBr6 | -22 |
| Cs | 3 CsBr + ScBr3 → Cs3ScBr6 | -41 |

Reactions of MnBr2 with bromides of the alkali metals (±4 kJ/mol)

element,reaction,reaction energy per formula unit formed (kJ/mol)
K,KBr + MnBr2 -> KMnBr3,-9
Rb,RbBr + MnBr2 -> RbMnBr3,-12
Cs,CsBr + MnBr2 -> CsMnBr3,-30

Reactions of KBr with bromides of group 13 (±0.04 eV)

| element | reaction | energy per formula unit of product (eV) | change in volume (%) |
| --- | --- | --- | --- |
| Al | AlBr3 + KBr = KAlBr4 | -0.59 | -0.4 |
| Ga | GaBr3 + KBr = KGaBr4 | -0.50 | 1.6 |
| In | InBr3 + KBr = KInBr4 | -0.17 | 7.5 |
| Tl | TlBr3 + KBr = KTlBr4 | -0.31 | 3.3 |